R2Al3Ge4 (Cmce), R = Pr, Nd, Sm and Er (calculated, ±0.05 eV per atom)

| compound | a (Å) | b (Å) | c (Å) | volume per formula unit (Å³) | R–Ge distance (Å) | formation energy from the elements (eV per formula unit) |
| --- | --- | --- | --- | --- | --- | --- |
| Pr2Al3Ge4 | 6.025 | 14.994 | 7.875 | 177.8 | 3.08 | −5.06 |
| Nd2Al3Ge4 | 6.008 | 14.946 | 7.855 | 176.3 | 3.07 | −5.00 |
| Sm2Al3Ge4 | 5.978 | 14.889 | 7.825 | 174.1 | 3.06 | −4.87 |
| Er2Al3Ge4 | 5.927 | 14.636 | 7.751 | 168.1 | 3.02 | −4.29 |